# Relaxed crystal structures (computed, ±0.03 eV/atom)

### Li7CoMn4O12
Space group Pm (No. 6), 48 atoms in the conventional cell
Cell: a = 5.063 Å, b = 2.825 Å, c = 28.387 Å, β = 91.28 °
Li ×1 at 0.6824 0.5000 0.9154; neighbours 6 O at 2.12–2.31 Å
Li ×1 at 0.6706 0.5000 0.4130; neighbours 6 O at 2.11–2.36 Å
Li ×1 at 0.1558 0.0000 0.6733; neighbours 5 O at 1.95–2.25 Å
Li ×1 at 0.1662 0.0000 0.1664; neighbours 6 O at 2.02–2.10 Å
Li ×1 at 0.1732 0.0000 0.9174; neighbours 6 O at 2.03–2.08 Å
Li ×1 at 0.1618 0.0000 0.4158; neighbours 6 O at 2.03–2.10 Å
Li ×1 at 0.5095 0.0000 0.9970; neighbours 6 O at 1.96–2.18 Å
Li ×1 at 0.4928 0.0000 0.4949; neighbours 6 O at 1.94–2.21 Å
Li ×1 at 0.8319 0.0000 0.8369; neighbours 6 O at 1.98–2.18 Å
Li ×1 at 0.8234 0.0000 0.3353; neighbours 6 O at 1.98–2.15 Å
Li ×1 at 0.9880 0.5000 0.7507; neighbours 6 O at 2.00–2.21 Å
Li ×1 at 0.9885 0.5000 0.2485; neighbours 6 O at 2.05–2.24 Å
Li ×1 at 0.3512 0.5000 0.5833; neighbours 6 O at 1.99–2.18 Å
Li ×1 at 0.3495 0.5000 0.0830; neighbours 6 O at 2.08–2.31 Å
Mn ×1 at 0.0102 0.5000 0.4956; neighbours 6 O at 1.76–2.06 Å
Mn ×1 at 0.3076 0.5000 0.8379; neighbours 6 O at 1.78–2.09 Å
Mn ×1 at 0.4960 0.0000 0.7504; neighbours 6 O at 1.93–2.17 Å
Mn ×1 at 0.8443 0.0000 0.5820; neighbours 6 O at 1.85–1.98 Å
Mn ×1 at 0.0332 0.5000 0.9977; neighbours 6 O at 1.76–2.13 Å
Mn ×1 at 0.2976 0.5000 0.3361; neighbours 6 O at 1.78–2.10 Å
Mn ×1 at 0.4973 0.0000 0.2496; neighbours 6 O at 1.92–2.18 Å
Mn ×1 at 0.8359 0.0000 0.0842; neighbours 6 O at 1.92–2.16 Å
Co ×1 at 0.6659 0.5000 0.1670; neighbours 6 O at 1.92–1.95 Å
Co ×1 at 0.6777 0.5000 0.6668; neighbours 6 O at 1.99–2.20 Å
O ×1 at 0.1405 0.0000 0.5377; neighbours 3 Mn at 1.96–1.98 Å, 3 Li at 2.18 Å
O ×1 at 0.1718 0.0000 0.0387; neighbours 3 Mn at 1.95–2.16 Å, 3 Li at 2.08–2.10 Å
O ×1 at 0.1682 0.0000 0.7981; neighbours 3 Mn at 1.93–2.17 Å, 3 Li at 2.05–2.14 Å
O ×1 at 0.1584 0.0000 0.2957; neighbours 3 Mn at 1.94–2.18 Å, 3 Li at 2.06–2.12 Å
O ×1 at 0.3172 0.5000 0.9630; neighbours 1 Mn at 1.76 Å, 5 Li at 1.96–2.31 Å
O ×1 at 0.3004 0.5000 0.4623; neighbours 1 Mn at 1.76 Å, 5 Li at 1.94–2.36 Å
O ×1 at 0.0220 0.5000 0.8732; neighbours 1 Mn at 1.78 Å, 5 Li at 1.98–2.12 Å
O ×1 at 0.0124 0.5000 0.3714; neighbours 1 Mn at 1.78 Å, 5 Li at 1.98–2.12 Å
O ×1 at 0.4809 0.0000 0.8717; neighbours 2 Mn at 1.91 Å, 4 Li at 2.05–2.12 Å
O ×1 at 0.4694 0.0000 0.3701; neighbours 2 Mn at 1.91 Å, 4 Li at 2.05–2.11 Å
O ×1 at 0.8622 0.0000 0.9642; neighbours 2 Mn at 1.90 Å, 4 Li at 2.03–2.17 Å
O ×1 at 0.8425 0.0000 0.4618; neighbours 2 Mn at 1.90 Å, 4 Li at 2.02–2.15 Å
O ×1 at 0.6206 0.5000 0.7914; neighbours 3 Mn at 1.93–2.09 Å, 3 Li at 2.18–2.21 Å
O ×1 at 0.6187 0.5000 0.2906; neighbours 3 Mn at 1.92–2.10 Å, 3 Li at 2.15–2.24 Å
O ×1 at 0.7045 0.5000 0.5425; neighbours 3 Mn at 1.93–2.06 Å, 3 Li at 2.15–2.21 Å
O ×1 at 0.7095 0.5000 0.0441; neighbours 3 Mn at 1.92–2.13 Å, 3 Li at 2.15–2.18 Å
O ×1 at 0.0061 0.5000 0.6172; neighbours 2 Mn at 1.91 Å, 3 Li at 2.01–2.25 Å, 1 Co at 2.20 Å
O ×1 at 0.9651 0.5000 0.1254; neighbours 2 Mn at 1.94 Å, 1 Co at 1.94 Å, 3 Li at 2.08–2.31 Å
O ×1 at 0.3430 0.5000 0.7117; neighbours 2 Mn at 1.94 Å, 3 Li at 2.01–2.13 Å, 1 Co at 2.14 Å
O ×1 at 0.3654 0.5000 0.2090; neighbours 2 Mn at 1.93 Å, 1 Co at 1.95 Å, 3 Li at 2.10–2.23 Å
O ×1 at 0.8301 0.0000 0.7089; neighbours 3 Li at 1.95–2.00 Å, 2 Co at 1.99 Å, 1 Mn at 2.08 Å
O ×1 at 0.8265 0.0000 0.2041; neighbours 2 Co at 1.93 Å, 3 Li at 2.05 Å, 1 Mn at 2.13 Å
O ×1 at 0.5479 0.0000 0.6188; neighbours 1 Mn at 1.85 Å, 2 Li at 1.99 Å, 2 Co at 2.06 Å
O ×1 at 0.5062 0.0000 0.1303; neighbours 2 Co at 1.92 Å, 3 Li at 2.02–2.09 Å, 1 Mn at 2.14 Å
Volume 203.0 Å³ per formula unit, formation energy -2.081 eV/atom

---

### Ba2MgAl2Fe8O14
Space group P1 (No. 1), 27 atoms in the conventional cell
Cell: a = 5.951 Å, b = 5.966 Å, c = 11.179 Å, α = 87.04 °, β = 87.81 °, γ = 61.77 °
Ba ×1 at 0.6956 0.7057 0.4311; neighbours 10 O at 2.60–3.58 Å
Ba ×1 at 0.2841 0.3424 0.9687; neighbours 10 O at 2.61–3.41 Å
Mg ×1 at 0.8723 0.8215 0.7079; neighbours 4 O at 1.92–2.02 Å
Al ×1 at 0.6367 0.6431 0.9325; neighbours 5 O at 1.79–1.90 Å
Al ×1 at 0.2887 0.3190 0.2915; neighbours 4 O at 1.76–1.78 Å
Fe ×1 at 0.2595 0.8292 0.1874; neighbours 4 O at 1.93–2.05 Å, 1 Fe at 2.63 Å
Fe ×1 at 0.3265 0.8470 0.7046; neighbours 4 O at 1.89–2.20 Å
Fe ×1 at 0.3760 0.3425 0.5644; neighbours 4 O at 2.01–2.08 Å
Fe ×1 at 0.8156 0.2769 0.1914; neighbours 4 O at 1.93–2.08 Å, 1 Fe at 2.56 Å
Fe ×1 at 0.8101 0.8568 0.1608; neighbours 4 O at 1.96–2.18 Å, 3 Fe at 2.49–2.63 Å
Fe ×1 at 0.8004 0.3516 0.7246; neighbours 4 O at 1.91–2.03 Å
Fe ×1 at 0.0169 0.0500 0.4729; neighbours 4 O at 1.99–2.06 Å
Fe ×1 at 0.9662 0.9996 0.9773; neighbours 4 O at 1.92–2.04 Å, 1 Fe at 2.49 Å
O ×1 at 0.3198 0.7951 0.0169; neighbours 1 Al at 1.90 Å, 2 Fe at 1.92 Å, 2 Ba at 2.89–3.19 Å
O ×1 at 0.1865 0.2784 0.4370; neighbours 1 Al at 1.76 Å, 2 Fe at 2.01–2.06 Å, 2 Ba at 2.83–3.33 Å
O ×1 at 0.1357 0.7311 0.5744; neighbours 3 Fe at 1.99–2.20 Å, 1 Mg at 2.02 Å, 2 Ba at 3.19–3.58 Å
O ×1 at 0.7756 0.3525 0.0213; neighbours 1 Al at 1.79 Å, 2 Fe at 1.93 Å, 2 Ba at 3.03 Å
O ×1 at 0.7115 0.8777 0.9936; neighbours 1 Al at 1.83 Å, 2 Fe at 1.96 Å, 2 Ba at 2.75–3.41 Å
O ×1 at 0.7237 0.3215 0.5629; neighbours 3 Fe at 1.92–2.01 Å, 1 Ba at 2.60 Å
O ×1 at 0.9921 0.0173 0.7950; neighbours 3 Fe at 1.91–2.04 Å, 1 Mg at 1.94 Å
O ×1 at 0.9610 0.9717 0.3064; neighbours 4 Fe at 2.02–2.18 Å, 1 Ba at 2.99 Å
O ×1 at 0.0064 0.4880 0.2081; neighbours 1 Al at 1.77 Å, 2 Fe at 1.99–2.08 Å, 2 Ba at 3.01–3.03 Å
O ×1 at 0.4738 0.5648 0.8172; neighbours 1 Al at 1.85 Å, 2 Fe at 1.91–2.03 Å, 1 Ba at 2.63 Å
O ×1 at 0.5349 0.9772 0.6315; neighbours 2 Fe at 1.89–2.04 Å, 1 Mg at 1.98 Å, 1 Ba at 2.70 Å
O ×1 at 0.4576 0.0134 0.2328; neighbours 1 Al at 1.76 Å, 2 Fe at 2.00–2.05 Å, 2 Ba at 2.77–3.37 Å
O ×1 at 0.9028 0.5561 0.8210; neighbours 1 Al at 1.86 Å, 1 Mg at 1.92 Å, 1 Fe at 1.98 Å, 1 Ba at 2.61 Å
O ×1 at 0.4719 0.4825 0.2724; neighbours 1 Al at 1.78 Å, 2 Fe at 2.03–2.05 Å, 1 Ba at 2.97 Å
Volume 349.2 Å³ per formula unit, formation energy -2.071 eV/atom